Crystal structure (computed, from a machine-learned potential, ±3 kJ/mol per atom)

### NdTe2ClO5
Space group P4mm (No. 99), 9 atoms in the conventional cell
Cell: a = 3.804 Å, c = 8.760 Å
Nd ×1 at 0.0000 0.0000 0.9990; neighbours 12 O at 2.52–2.69 Å
Te ×1 at 0.5000 0.5000 0.2842; neighbours 4 O at 2.07 Å
Te ×1 at 0.5000 0.5000 0.7405; neighbours 5 O at 2.00–2.13 Å
Cl ×1 at 0.0000 0.0000 0.4884
O ×2 at 0.0000 0.5000 0.1916; neighbours 2 Te at 2.07 Å, 2 Nd at 2.54 Å
O ×2 at 0.0000 0.5000 0.8107; neighbours 2 Te at 2.00 Å, 2 Nd at 2.52 Å
O ×1 at 0.5000 0.5000 0.9833; neighbours 1 Te at 2.13 Å, 4 Nd at 2.69 Å
Volume 126.8 Å³ per formula unit, formation energy -1609 kJ/mol